## Relaxed crystal structures (computed, from a machine-learned potential, ±0.05 eV per atom)

Zr2Au
Space group I4/mmm (No. 139), 6 atoms in the conventional cell
Cell: a = 3.281 Å, c = 11.517 Å
Zr ×4 at 0.0000 0.0000 0.6593; neighbours 4 Au at 2.96 Å, 9 Zr at 3.12–3.67 Å
Au ×2 at 0.0000 0.0000 0.0000; neighbours 8 Zr at 2.96 Å, 4 Au at 3.28 Å
Volume 62.0 Å³ per formula unit, formation energy -1.27 eV per formula unit
Same arrangement of atoms: Hf2Cd, Ti2Zn

---

ZrAu3
Space group Pmmn (No. 59), 8 atoms in the conventional cell, origin choice 2
Cell: a = 4.782 Å, b = 6.035 Å, c = 4.880 Å
Zr ×2 at 0.7500 0.2500 0.1623; neighbours 12 Au at 2.87–3.02 Å, 4 Zr at 4.16 Å
Au ×4 at 0.7500 0.5038 0.6659; neighbours 8 Au at 2.85–3.06 Å, 4 Zr at 2.87–2.94 Å
Au ×2 at 0.2500 0.2500 0.8361; neighbours 8 Au at 2.85–2.96 Å, 4 Zr at 2.87–3.02 Å
Volume 70.4 Å³ per formula unit, formation energy -2.08 eV per formula unit